Relaxed crystal structures (calculated, ±5 kJ/mol per atom)

### Ga3C3N7
Space group P2_12_12_1 (No. 19), 104 atoms in the conventional cell
Cell: a = 6.423 Å, b = 12.721 Å, c = 14.409 Å
Ga ×4 at 0.6462 0.0286 0.6132; neighbours 4 N at 1.93–1.98 Å
Ga ×4 at 0.8447 0.1628 0.7910; neighbours 4 N at 1.88–2.00 Å
Ga ×4 at 0.9815 0.9043 0.7181; neighbours 4 N at 1.85–2.10 Å
Ga ×4 at 0.1232 0.1506 0.6475; neighbours 5 N at 1.98–2.20 Å
Ga ×4 at 0.9601 0.0939 0.4376; neighbours 4 N at 1.88–1.92 Å
Ga ×4 at 0.3150 0.2366 0.8554; neighbours 4 N at 1.84–2.02 Å
C ×4 at 0.3248 0.3626 1.0000; neighbours 2 N at 1.17–1.27 Å
C ×4 at 0.8286 0.3667 0.9643; neighbours 2 N at 1.21 Å
C ×4 at 0.9308 0.9407 0.9151; neighbours 2 N at 1.18–1.27 Å
C ×4 at 0.2905 0.1957 0.4683; neighbours 2 N at 1.18–1.29 Å
C ×4 at 0.5074 0.2583 0.6985; neighbours 2 N at 1.20–1.24 Å
C ×4 at 0.4340 0.0219 0.7606; neighbours 2 N at 1.19–1.26 Å
N ×4 at 0.8095 0.1454 0.9193; neighbours 1 C at 1.17 Å, 1 Ga at 1.88 Å
N ×4 at 0.3367 0.3757 0.9125; neighbours 1 C at 1.27 Å, 2 Ga at 1.96–1.98 Å
N ×4 at 0.7998 0.3579 0.0478; neighbours 1 C at 1.22 Å, 1 Ga at 1.84 Å
N ×4 at 0.8413 0.3810 0.8814; neighbours 1 C at 1.21 Å, 1 Ga at 1.85 Å
N ×4 at 0.0295 0.9479 0.8461; neighbours 1 C at 1.18 Å, 1 Ga at 1.95 Å
N ×4 at 0.8142 0.9300 0.9858; neighbours 1 C at 1.27 Å, 2 Ga at 1.92 Å
N ×4 at 0.8781 0.2453 0.5810; neighbours 1 C at 1.18 Å, 1 Ga at 2.20 Å
N ×4 at 0.1891 0.1257 0.5149; neighbours 1 C at 1.29 Å, 2 Ga at 1.89–1.98 Å
N ×4 at 0.4164 0.2768 0.6276; neighbours 1 C at 1.20 Å, 1 Ga at 1.92 Å
N ×4 at 0.5744 0.2337 0.7761; neighbours 1 C at 1.24 Å, 2 Ga at 1.97–2.02 Å
N ×4 at 0.3885 0.0570 0.6815; neighbours 1 C at 1.26 Å, 2 Ga at 1.96–2.14 Å
N ×4 at 0.0045 0.0063 0.3342; neighbours 1 C at 1.19 Å, 1 Ga at 1.88 Å
N ×4 at 0.0935 0.2453 0.7639; neighbours 4 Ga at 1.94–2.10 Å
N ×4 at 0.8837 0.0542 0.6922; neighbours 4 Ga at 1.93–2.07 Å
Volume 147.2 Å³ per formula unit, formation energy 73 kJ/mol

---

### Ga2C3N6
Space group P1 (No. 1), 11 atoms in the conventional cell
Cell: a = 4.823 Å, b = 5.228 Å, c = 7.729 Å, α = 90.03 °, β = 107.96 °, γ = 90.05 °
Ga ×1 at 0.6193 0.4017 0.6447; neighbours 4 N at 1.83–1.93 Å
Ga ×1 at 0.9764 0.5981 0.3554; neighbours 4 N at 1.83–1.93 Å
C ×1 at 0.7692 0.1164 0.3844; neighbours 2 N at 1.18–1.26 Å
C ×1 at 0.3836 0.8831 0.6160; neighbours 2 N at 1.18–1.26 Å
C ×1 at 0.9805 0.5004 0.9997; neighbours 2 N at 1.22 Å
N ×1 at 0.4316 0.0942 0.6732; neighbours 1 C at 1.18 Å, 1 Ga at 1.89 Å
N ×1 at 0.7610 0.9053 0.3273; neighbours 1 C at 1.18 Å, 1 Ga at 1.89 Å
N ×1 at 0.3241 0.6581 0.5573; neighbours 1 C at 1.26 Å, 2 Ga at 1.92 Å
N ×1 at 0.7672 0.3415 0.4427; neighbours 1 C at 1.26 Å, 2 Ga at 1.92 Å
N ×1 at 0.0769 0.4684 0.1635; neighbours 1 C at 1.22 Å, 1 Ga at 1.83 Å
N ×1 at 0.9100 0.5326 0.8358; neighbours 1 C at 1.22 Å, 1 Ga at 1.83 Å
Volume 185.4 Å³ per formula unit, formation energy 32 kJ/mol

---

### GaC6N9
Space group Cmcm (No. 63), 64 atoms in the conventional cell
Cell: a = 6.980 Å, b = 11.941 Å, c = 10.620 Å
Ga ×4 at 0.0000 0.2818 0.2500; neighbours 6 N at 2.05 Å
C ×8 at 0.8404 0.6073 0.2500; neighbours 2 N at 1.17–1.29 Å
C ×16 at 0.3404 0.6427 0.9241; neighbours 2 N at 1.17–1.29 Å
N ×4 at 0.0000 0.5521 0.2500; neighbours 2 C at 1.29 Å
N ×8 at 0.6913 0.6512 0.2500; neighbours 1 C at 1.17 Å, 1 Ga at 2.05 Å
N ×8 at 0.0000 0.1303 0.9843; neighbours 2 C at 1.29 Å
N ×16 at 0.1908 0.6536 0.8770; neighbours 1 C at 1.17 Å, 1 Ga at 2.05 Å
Volume 221.3 Å³ per formula unit, formation energy 684 kJ/mol

---

### GaSi3C3N
Space group Pm (No. 6), 8 atoms in the conventional cell
Cell: a = 5.062 Å, b = 3.087 Å, c = 5.358 Å, β = 90.25 °
Ga ×1 at 0.4927 0.0000 0.8360; neighbours 2 N at 1.98 Å, 2 C at 1.99–2.01 Å
Si ×1 at 0.9913 0.5000 0.6627; neighbours 1 N at 1.81 Å, 3 C at 1.86–1.89 Å
Si ×1 at 0.5027 0.5000 0.3352; neighbours 1 N at 1.79 Å, 3 C at 1.86–1.90 Å
Si ×1 at 0.9988 0.0000 0.1690; neighbours 4 C at 1.87–1.90 Å
C ×1 at 0.0960 0.0000 0.8305; neighbours 3 Si at 1.86–1.88 Å, 1 Ga at 2.01 Å
C ×1 at 0.6289 0.0000 0.1848; neighbours 3 Si at 1.86–1.87 Å, 1 Ga at 1.99 Å
C ×1 at 0.1281 0.5000 0.3356; neighbours 4 Si at 1.89 Å
N ×1 at 0.6335 0.5000 0.6461; neighbours 2 Si at 1.79–1.81 Å, 2 Ga at 1.98 Å
Volume 83.7 Å³ per formula unit, formation energy -351 kJ/mol